# Relaxed crystal structures (calculated, machine-learned potential, ±0.05 eV per atom)

Zn2Fe7O12
Space group I4_1/amd (No. 141), 84 atoms in the conventional cell, origin choice 2
Cell: a = 5.949 Å, c = 25.236 Å
Zn ×8 at 0.5000 0.7500 0.2083; neighbours 4 O at 1.97 Å
Fe ×8 at 0.2500 0.2500 0.2500; neighbours 6 O at 2.01 Å
Fe ×16 at 0.5000 0.5012 0.3330; neighbours 6 O at 2.01 Å
Fe ×4 at 0.5000 0.7500 0.8750; neighbours 4 O at 1.98 Å
O ×16 at 0.0000 0.0211 0.2467; neighbours 1 Zn at 1.97 Å, 3 Fe at 2.02 Å
O ×16 at 0.7276 0.2500 0.3296; neighbours 4 Fe at 1.98–2.02 Å
O ×16 at 0.2708 0.7500 0.3370; neighbours 1 Zn at 1.98 Å, 3 Fe at 2.01 Å
Volume 223.3 Å³ per formula unit, formation energy -36.29 eV per formula unit

---

Fe2Zr6O
Space group C2/m (No. 12), 18 atoms in the conventional cell
Cell: a = 11.068 Å, b = 3.276 Å, c = 8.815 Å, β = 91.20 °
Zr ×4 at 0.3611 0.0000 0.9375; neighbours 3 Fe at 2.59–3.06 Å, 11 Zr at 3.17–3.61 Å
Zr ×4 at 0.3638 0.0000 0.5594; neighbours 2 O at 2.29 Å, 3 Fe at 2.66–3.00 Å, 10 Zr at 3.17–3.33 Å
Zr ×4 at 0.4306 0.5000 0.2534; neighbours 1 O at 2.29 Å, 3 Fe at 2.62–3.48 Å, 11 Zr at 3.23–3.61 Å
Fe ×4 at 0.2453 0.0000 0.2497; neighbours 9 Zr at 2.59–3.48 Å, 2 Fe at 3.28 Å
O ×2 at 0.5000 0.5000 0.5000; neighbours 6 Zr at 2.29 Å
Volume 159.8 Å³ per formula unit, formation energy -6.72 eV per formula unit

---

Ti2FeOs
Space group Fm-3m (No. 225), 16 atoms in the conventional cell
Cell: a = 6.059 Å
Ti ×8 at 0.7500 0.2500 0.7500; neighbours 4 Fe at 2.62 Å, 4 Os at 2.62 Å, 6 Ti at 3.03 Å
Fe ×4 at 0.0000 0.0000 0.0000; neighbours 8 Ti at 2.62 Å, 6 Os at 3.03 Å
Os ×4 at 0.5000 0.0000 0.0000; neighbours 8 Ti at 2.62 Å, 6 Fe at 3.03 Å
Volume 55.6 Å³ per formula unit, formation energy -2.02 eV per formula unit
Same arrangement of atoms: WMnTc2, MgRu2Sb, Ti2RhCu, Hf2MoPd

---

V2FeOs
Space group Fm-3m (No. 225), 16 atoms in the conventional cell
Cell: a = 5.928 Å
V ×8 at 0.2500 0.2500 0.7500; neighbours 4 Os at 2.57 Å, 4 Fe at 2.57 Å, 6 V at 2.96 Å
Fe ×4 at 0.5000 0.5000 0.0000; neighbours 8 V at 2.57 Å, 6 Os at 2.96 Å
Os ×4 at 0.0000 0.5000 0.0000; neighbours 8 V at 2.57 Å, 6 Fe at 2.96 Å
Volume 52.1 Å³ per formula unit, formation energy -0.80 eV per formula unit
Same arrangement of atoms: LiTaRu2, MgCo2Ga, LiSc2Co, LiPd2Sb